## Numbers of Se neighbours of Ni, 110 sites with Se alone (computed)

neighbours: 2, 4, 5, 6, other
share: 6%, 34%, 13%, 46%, 1%

* * *

## NiSe polymorphs (±7 meV/atom)

A) P6_3/mmc, 30.8 Å³ per formula unit, relative energy 21 meV/atom; a = 3.658 Å, c = 5.316 Å
   Ni (0.000, 0.000, 0.000): 6 Se at 2.50 Å
   Se (0.333, 0.667, 0.250): 6 Ni at 2.50 Å

B) R3m, 31.9 Å³ per formula unit, relative energy 0 meV/atom; a = 9.987 Å, c = 3.323 Å
   Ni (0.496, 0.248, 0.239): 5 Se at 2.38–2.46 Å
   Se (0.226, 0.113, 0.390): 5 Ni at 2.38–2.46 Å

C) P4/nmm, 35.5 Å³ per formula unit, relative energy 116 meV/atom; a = 3.671 Å, c = 5.264 Å; origin choice 2
   Ni (0.250, 0.750, 0.000): 4 Se at 2.35 Å
   Se (0.750, 0.750, 0.720): 4 Ni at 2.35 Å

* * *

## Ni–Se compounds (±0.7 kcal/mol per atom of the compound)

compound: Ni3Se2, Ni6Se5, NiSe, Ni3Se4, NiSe2
Se per Ni: 0.67, 0.83, 1.00, 1.33, 2.00
formation energy per Ni (kcal/mol): −15, −16, −19, −22, −25
formation energy per Se (kcal/mol): −22, −19, −19, −16, −13

2 Ni3Se2 + Se -> Ni6Se5: −8 ± 10 kcal/mol, or −8 per Se
Ni3Se4 + 2 Se -> 3 NiSe2: −11 ± 8 kcal/mol, or −5 per Se

* * *

## Isostructural XCu3NiSe4, X = Mg, Ca and Sr, P-43m (No. 215) (±0.7 kcal/mol per atom)

| compound | a (Å) | X–Se distance (Å) | energy of formation (kcal/mol) |
| --- | --- | --- | --- |
| MgCu3NiSe4 | 5.658 | 2.52 | -84 |
| CaCu3NiSe4 | 5.856 | 2.74 | -107 |
| SrCu3NiSe4 | 5.960 | 2.85 | -107 |